## Crystal structures (calculated, from a machine-learned potential, ±0.05 eV per atom)

### SrMg6V
Space group P4/mmm (No. 123), 8 atoms in the conventional cell
Cell: a = 7.154 Å, c = 3.818 Å
Sr ×1 at 0.5000 0.5000 0.5000; neighbours 12 Mg at 3.44–3.58 Å, 2 Sr at 3.82 Å
Mg ×2 at 0.0000 0.5000 0.5000; neighbours 8 Mg at 3.19 Å, 2 Sr at 3.58 Å, 2 V at 3.58 Å
Mg ×4 at 0.7830 0.7830 0.0000; neighbours 2 V at 2.91 Å, 6 Mg at 3.10–3.19 Å, 2 Sr at 3.44 Å
V ×1 at 0.0000 0.0000 0.5000; neighbours 12 Mg at 2.91–3.58 Å, 2 V at 3.82 Å
Volume 195.4 Å³ per formula unit, formation energy 1.40 eV per formula unit

---

### SrMg6W
Space group P4/mmm (No. 123), 8 atoms in the conventional cell
Cell: a = 6.492 Å, c = 4.364 Å
Sr ×1 at 0.5000 0.5000 0.5000; neighbours 12 Mg at 3.25–3.38 Å, 2 Sr at 4.36 Å
Mg ×2 at 0.5000 0.0000 0.5000; neighbours 8 Mg at 3.18 Å, 2 Sr at 3.25 Å, 2 W at 3.25 Å
Mg ×4 at 0.2185 0.7815 0.0000; neighbours 6 Mg at 2.84–3.18 Å, 2 W at 2.96 Å, 2 Sr at 3.38 Å
W ×1 at 0.0000 0.0000 0.5000; neighbours 12 Mg at 2.96–3.25 Å
Volume 183.9 Å³ per formula unit, formation energy 2.59 eV per formula unit

---

### SrMg14W
Space group Amm2 (No. 38), 32 atoms in the conventional cell
Cell: a = 10.327 Å, b = 6.400 Å, c = 11.249 Å
Sr ×2 at 0.5000 0.5000 0.6873; neighbours 10 Mg at 3.18–3.29 Å, 2 W at 3.23 Å
Mg ×2 at 0.0000 0.5000 0.6629; neighbours 12 Mg at 3.08–3.30 Å
Mg ×2 at 0.0000 0.0000 0.6651; neighbours 12 Mg at 3.16–3.32 Å
Mg ×4 at 0.5000 0.7505 0.4322; neighbours 2 W at 2.91–3.57 Å, 8 Mg at 3.06–3.39 Å, 2 Sr at 3.18–3.29 Å
Mg ×4 at 0.0000 0.7417 0.4168; neighbours 12 Mg at 3.02–3.42 Å
Mg ×8 at 0.2525 0.7613 0.5816; neighbours 10 Mg at 3.05–3.41 Å, 1 W at 3.07 Å, 1 Sr at 3.28 Å
Mg ×4 at 0.2296 0.0000 0.3380; neighbours 11 Mg at 3.02–3.39 Å, 1 Sr at 3.27 Å
Mg ×4 at 0.2749 0.5000 0.3181; neighbours 1 W at 3.00 Å, 11 Mg at 3.08–3.42 Å
W ×2 at 0.5000 0.0000 0.6490; neighbours 10 Mg at 2.91–3.57 Å, 2 Sr at 3.23 Å
Volume 371.7 Å³ per formula unit, formation energy 3.59 eV per formula unit

---

### SrMg6Y
Space group P4/mmm (No. 123), 8 atoms in the conventional cell
Cell: a = 6.792 Å, c = 4.740 Å
Sr ×1 at 0.5000 0.5000 0.5000; neighbours 12 Mg at 3.40–3.47 Å, 2 Sr at 4.74 Å, 4 Y at 4.80 Å
Y ×1 at 0.0000 0.0000 0.5000; neighbours 12 Mg at 3.28–3.40 Å, 2 Y at 4.74 Å, 4 Sr at 4.80 Å
Mg ×2 at 0.0000 0.5000 0.5000; neighbours 8 Mg at 3.38 Å, 2 Sr at 3.40 Å, 2 Y at 3.40 Å
Mg ×4 at 0.7632 0.2368 0.0000; neighbours 6 Mg at 3.22–3.38 Å, 2 Y at 3.28 Å, 2 Sr at 3.47 Å
Volume 218.6 Å³ per formula unit, formation energy -0.18 eV per formula unit

---

### SrMg14Y
Space group P4/mmm (No. 123), 16 atoms in the conventional cell
Cell: a = 6.971 Å, c = 8.132 Å
Sr ×1 at 0.5000 0.5000 0.0000; neighbours 14 Mg at 3.35–4.07 Å
Y ×1 at 0.0000 0.0000 0.0000; neighbours 14 Mg at 3.24–4.07 Å
Mg ×1 at 0.0000 0.0000 0.5000; neighbours 12 Mg at 3.04–3.49 Å, 2 Y at 4.07 Å
Mg ×1 at 0.5000 0.5000 0.5000; neighbours 12 Mg at 3.15–3.49 Å, 2 Sr at 4.07 Å
Mg ×2 at 0.5000 0.0000 0.0000; neighbours 8 Mg at 3.30 Å, 2 Sr at 3.49 Å, 2 Y at 3.49 Å
Mg ×2 at 0.5000 0.0000 0.5000; neighbours 12 Mg at 3.10–3.49 Å
Mg ×8 at 0.2427 0.7573 0.2695; neighbours 8 Mg at 3.04–3.38 Å, 1 Y at 3.24 Å, 1 Sr at 3.35 Å
Volume 395.2 Å³ per formula unit, formation energy -0.16 eV per formula unit

---

### SrMg6Y
Space group Amm2 (No. 38), 16 atoms in the conventional cell
Cell: a = 5.239 Å, b = 7.055 Å, c = 11.642 Å
Sr ×2 at 0.0000 0.5000 0.0986; neighbours 12 Mg at 3.37–3.53 Å, 2 Y at 4.42 Å
Y ×2 at 0.5000 0.5000 0.4041; neighbours 12 Mg at 3.32–3.53 Å, 2 Sr at 4.42 Å
Mg ×4 at 0.5000 0.2203 0.1653; neighbours 6 Mg at 3.11–3.31 Å, 2 Sr at 3.37 Å, 2 Y at 3.41 Å
Mg ×2 at 0.5000 0.5000 0.9085; neighbours 6 Mg at 3.19–3.23 Å, 2 Sr at 3.43 Å, 2 Y at 3.53 Å
Mg ×4 at 0.0000 0.2686 0.8390; neighbours 7 Mg at 3.19–3.43 Å, 2 Y at 3.32 Å, 2 Sr at 3.38–3.43 Å
Mg ×2 at 0.0000 0.5000 0.5802; neighbours 8 Mg at 3.20–3.43 Å, 2 Y at 3.33 Å, 2 Sr at 3.53 Å
Volume 215.2 Å³ per formula unit, formation energy -0.31 eV per formula unit

---

### SrMg6Zn
Space group Amm2 (No. 38), 16 atoms in the conventional cell
Cell: a = 4.917 Å, b = 6.140 Å, c = 13.532 Å
Sr ×2 at 0.5000 0.5000 0.2028; neighbours 2 Zn at 3.31 Å, 14 Mg at 3.35–4.12 Å
Mg ×4 at 0.5000 0.2405 0.4366; neighbours 1 Zn at 2.86 Å, 8 Mg at 2.95–3.46 Å, 2 Sr at 3.54–3.89 Å
Mg ×4 at 0.0000 0.7534 0.0744; neighbours 2 Zn at 2.93 Å, 6 Mg at 3.03–3.32 Å, 2 Sr at 3.39 Å
Mg ×2 at 0.0000 0.0000 0.2930; neighbours 8 Mg at 3.25–3.46 Å, 4 Sr at 4.12 Å
Mg ×2 at 0.0000 0.5000 0.3708; neighbours 8 Mg at 3.06–3.25 Å, 2 Sr at 3.35 Å
Zn ×2 at 0.5000 0.0000 0.1120; neighbours 6 Mg at 2.86–2.93 Å, 2 Sr at 3.31 Å
Volume 204.3 Å³ per formula unit, formation energy 0.29 eV per formula unit

---

### SrMg6Zn
Space group Pm (No. 6), 8 atoms in the conventional cell
Cell: a = 5.628 Å, b = 4.860 Å, c = 7.383 Å, β = 93.75 °
Sr ×1 at 0.3164 0.5000 0.5255; neighbours 12 Mg at 3.39–3.87 Å, 2 Zn at 3.44 Å, 2 Sr at 4.86 Å
Mg ×1 at 0.6254 0.0000 0.9500; neighbours 2 Zn at 2.92–3.06 Å, 9 Mg at 3.00–3.52 Å
Mg ×1 at 0.1556 0.0000 0.1951; neighbours 1 Zn at 2.81 Å, 7 Mg at 2.99–3.39 Å, 2 Sr at 3.52 Å
Mg ×1 at 0.8093 0.0000 0.5036; neighbours 1 Zn at 2.81 Å, 6 Mg at 3.09–3.52 Å, 4 Sr at 3.70–3.74 Å
Mg ×1 at 0.8459 0.5000 0.7902; neighbours 2 Zn at 2.90 Å, 7 Mg at 2.98–3.45 Å, 2 Sr at 3.39–3.46 Å
Mg ×1 at 0.3161 0.5000 0.0011; neighbours 2 Zn at 2.96 Å, 8 Mg at 2.98–3.45 Å, 2 Sr at 3.51–3.87 Å
Mg ×1 at 0.8037 0.5000 0.2215; neighbours 9 Mg at 3.10–3.40 Å, 2 Sr at 3.54–3.66 Å
Zn ×1 at 0.1276 0.0000 0.8131; neighbours 8 Mg at 2.81–3.06 Å, 2 Sr at 3.44 Å
Volume 201.5 Å³ per formula unit, formation energy -0.11 eV per formula unit